## Crystal structures (calculated, ±0.04 eV per atom)

Cs4Nb2Si8O23
Space group P-1 (No. 2), 37 atoms in the conventional cell
Cell: a = 6.992 Å, b = 7.797 Å, c = 11.041 Å, α = 77.15 °, β = 89.76 °, γ = 72.01 °
Cs ×2 at 0.2108 0.2095 0.0113; neighbours 14 O at 2.98–4.00 Å
Cs ×2 at 0.8229 0.7199 0.6385; neighbours 14 O at 3.02–3.74 Å
Nb ×2 at 0.2932 0.7432 0.8171; neighbours 6 O at 1.75–2.18 Å
Si ×2 at 0.6606 0.3337 0.8677; neighbours 4 O at 1.60–1.64 Å
Si ×2 at 0.4343 0.1423 0.7113; neighbours 4 O at 1.58–1.64 Å
Si ×2 at 0.3512 0.7044 0.5006; neighbours 4 O at 1.58–1.63 Å
Si ×2 at 0.0047 0.8095 0.2975; neighbours 4 O at 1.59–1.63 Å
O ×2 at 0.5480 0.1492 0.5815; neighbours 2 Si at 1.63 Å, 2 Cs at 3.22–3.31 Å
O ×2 at 0.4814 0.7451 0.2065; neighbours 2 Si at 1.62 Å, 2 Cs at 3.25–3.70 Å
O ×2 at 0.1424 0.5984 0.8501; neighbours 1 Nb at 1.75 Å, 3 Cs at 3.02–3.06 Å
O ×2 at 0.7051 0.2143 0.0088; neighbours 1 Si at 1.60 Å, 1 Nb at 2.02 Å, 3 Cs at 3.23–3.52 Å
O ×2 at 0.1289 0.6914 0.2024; neighbours 2 Si at 1.62–1.64 Å, 2 Cs at 3.15–3.21 Å
O ×2 at 0.5333 0.0644 0.2172; neighbours 1 Si at 1.58 Å, 1 Nb at 2.18 Å, 3 Cs at 2.98–3.76 Å
O ×2 at 0.5623 0.5521 0.8564; neighbours 1 Si at 1.60 Å, 1 Nb at 1.98 Å, 2 Cs at 3.29–3.34 Å
O ×2 at 0.3210 0.7369 0.6363; neighbours 1 Si at 1.58 Å, 1 Nb at 2.01 Å, 2 Cs at 3.47–3.53 Å
O ×2 at 0.8659 0.2641 0.5686; neighbours 2 Si at 1.63 Å, 2 Cs at 3.16–3.72 Å
O ×2 at 0.8052 0.7455 0.3253; neighbours 2 Si at 1.63 Å, 3 Cs at 3.42–3.69 Å
O ×2 at 0.0465 0.9738 0.7596; neighbours 1 Si at 1.59 Å, 1 Nb at 2.05 Å, 3 Cs at 3.36–4.00 Å
O ×1 at 0.5000 0.5000 0.5000; neighbours 2 Si at 1.61 Å, 2 Cs at 3.74 Å
Volume 556.8 Å³ per formula unit, formation energy -112.39 eV per formula unit

CsSm2Ti2NbO10
Space group Cm (No. 8), 32 atoms in the conventional cell
Cell: a = 5.413 Å, b = 5.399 Å, c = 15.195 Å, β = 90.31 °
Cs ×2 at 0.0062 0.5000 0.4910; neighbours 8 O at 3.08–3.23 Å
Sm ×2 at 0.9924 0.5000 0.1549; neighbours 12 O at 2.34–3.24 Å
Sm ×2 at 0.9844 0.5000 0.8719; neighbours 12 O at 2.48–2.93 Å
Ti ×2 at 0.5047 0.5000 0.0012; neighbours 6 O at 1.84–1.98 Å
Ti ×2 at 0.5026 0.5000 0.2830; neighbours 6 O at 1.68–2.44 Å
Nb ×2 at 0.5067 0.5000 0.7222; neighbours 6 O at 1.76–2.27 Å
O ×4 at 0.7519 0.7517 0.2461; neighbours 2 Ti at 1.99 Å, 2 Sm at 2.34–2.38 Å
O ×4 at 0.7615 0.7491 0.7549; neighbours 2 Nb at 1.96–1.99 Å, 2 Sm at 2.53–2.70 Å
O ×2 at 0.5176 0.5000 0.1223; neighbours 2 Ti at 1.84–2.44 Å, 4 Sm at 2.61–2.89 Å
O ×2 at 0.5261 0.5000 0.8712; neighbours 1 Ti at 1.98 Å, 1 Nb at 2.27 Å, 4 Sm at 2.48–2.93 Å
O ×2 at 0.5052 0.5000 0.3937; neighbours 1 Ti at 1.68 Å, 4 Cs at 3.08 Å
O ×2 at 0.5074 0.5000 0.6063; neighbours 1 Nb at 1.76 Å, 4 Cs at 3.22 Å
O ×4 at 0.7721 0.7442 0.9901; neighbours 2 Ti at 1.88–1.97 Å, 4 Sm at 2.51–3.24 Å
Volume 222.0 Å³ per formula unit, formation energy -52.65 eV per formula unit

CsNbUO6
Space group P2_1/c (No. 14), 36 atoms in the conventional cell
Cell: a = 7.397 Å, b = 8.688 Å, c = 10.638 Å, β = 105.11 °
Cs ×4 at 0.5417 0.7720 0.8589; neighbours 11 O at 3.05–3.71 Å
U ×4 at 0.0143 0.0187 0.3218; neighbours 7 O at 1.80–2.44 Å
Nb ×4 at 0.1154 0.8493 0.0557; neighbours 5 O at 1.75–2.04 Å
O ×4 at 0.7675 0.9784 0.2643; neighbours 1 U at 1.80 Å, 2 Cs at 3.07–3.18 Å
O ×4 at 0.7386 0.9391 0.6236; neighbours 1 U at 1.81 Å, 3 Cs at 3.36–3.59 Å
O ×4 at 0.9613 0.9408 0.8888; neighbours 2 Nb at 2.01–2.04 Å, 1 U at 2.32 Å, 1 Cs at 3.37 Å
O ×4 at 0.0339 0.8533 0.4945; neighbours 1 Nb at 1.92 Å, 2 U at 2.31–2.36 Å, 1 Cs at 3.71 Å
O ×4 at 0.3555 0.8665 0.0709; neighbours 1 Nb at 1.75 Å, 3 Cs at 3.05–3.27 Å
O ×4 at 0.0777 0.7870 0.2216; neighbours 1 Nb at 1.93 Å, 2 U at 2.38–2.44 Å, 1 Cs at 3.40 Å
Volume 165.0 Å³ per formula unit, formation energy -27.22 eV per formula unit

CsNbV2O8
Space group P2_1/m (No. 11), 48 atoms in the conventional cell
Cell: a = 8.924 Å, b = 5.629 Å, c = 16.527 Å, β = 105.28 °
Cs ×2 at 0.4931 0.2500 0.8874; neighbours 14 O at 2.99–3.97 Å
Cs ×2 at 0.0442 0.2500 0.6252; neighbours 11 O at 3.08–3.60 Å
Nb ×2 at 0.5930 0.2500 0.6500; neighbours 6 O at 1.92–2.05 Å
Nb ×2 at 0.9220 0.2500 0.8452; neighbours 6 O at 1.91–2.03 Å
V ×2 at 0.7097 0.7500 0.5370; neighbours 4 O at 1.62–1.76 Å
V ×2 at 0.7927 0.7500 0.9447; neighbours 4 O at 1.62–1.77 Å
V ×2 at 0.1664 0.7500 0.8447; neighbours 4 O at 1.61–1.80 Å
V ×2 at 0.3994 0.7500 0.7129; neighbours 4 O at 1.61–1.78 Å
O ×4 at 0.6580 0.0066 0.5845; neighbours 1 V at 1.76 Å, 1 Nb at 1.93 Å, 1 Cs at 3.60 Å
O ×2 at 0.6246 0.7500 0.4314; neighbours 1 V at 1.71 Å, 1 Nb at 2.05 Å, 1 Cs at 3.33 Å
O ×4 at 0.5071 0.0073 0.7133; neighbours 1 V at 1.74 Å, 1 Nb at 1.99 Å, 1 Cs at 3.22 Å
O ×2 at 0.7872 0.2500 0.7344; neighbours 2 Nb at 1.91 Å, 1 Cs at 3.27 Å
O ×4 at 0.0610 0.0076 0.8112; neighbours 1 V at 1.74 Å, 1 Nb at 2.02 Å, 2 Cs at 3.33–3.97 Å
O ×2 at 0.9257 0.7500 0.0395; neighbours 1 V at 1.70 Å, 1 Nb at 2.03 Å
O ×4 at 0.8091 0.0033 0.8840; neighbours 1 V at 1.77 Å, 1 Nb at 1.92 Å, 1 Cs at 3.16 Å
O ×2 at 0.8965 0.7500 0.5504; neighbours 1 V at 1.62 Å, 3 Cs at 3.08–3.21 Å
O ×2 at 0.6189 0.7500 0.9575; neighbours 1 V at 1.62 Å, 3 Cs at 2.99–3.14 Å
O ×2 at 0.2250 0.7500 0.9454; neighbours 1 V at 1.61 Å, 3 Cs at 3.21–3.97 Å
O ×2 at 0.3385 0.7500 0.8072; neighbours 2 V at 1.78–1.80 Å, 2 Cs at 3.26 Å
O ×2 at 0.2493 0.7500 0.6333; neighbours 1 V at 1.61 Å, 2 Cs at 3.34 Å
Volume 200.2 Å³ per formula unit, formation energy -30.60 eV per formula unit

CsNb2PS10
Space group Pc (No. 7), 56 atoms in the conventional cell
Cell: a = 13.933 Å, b = 7.483 Å, c = 12.945 Å, β = 97.32 °
Cs ×2 at 0.9036 0.9787 0.2833; neighbours 14 S at 3.49–4.44 Å
Cs ×2 at 0.4023 0.0049 0.5388; neighbours 13 S at 3.46–4.42 Å
Nb ×2 at 0.1312 0.4302 0.4303; neighbours 8 S at 2.46–2.65 Å, 1 Nb at 2.87 Å
Nb ×2 at 0.6276 0.5602 0.1642; neighbours 8 S at 2.47–2.65 Å, 1 Nb at 2.87 Å
Nb ×2 at 0.6240 0.5648 0.8733; neighbours 8 S at 2.47–2.63 Å, 1 Nb at 2.87 Å
Nb ×2 at 0.1285 0.4446 0.1394; neighbours 8 S at 2.46–2.64 Å, 1 Nb at 2.87 Å
P ×2 at 0.7021 0.9044 0.0272; neighbours 4 S at 1.97–2.09 Å
P ×2 at 0.2042 0.9042 0.7859; neighbours 4 S at 1.97–2.09 Å
S ×2 at 0.7527 0.6417 0.0339; neighbours 1 P at 2.09 Å, 2 Nb at 2.63–2.65 Å, 1 Cs at 4.41 Å
S ×2 at 0.9970 0.3938 0.9962; neighbours 1 S at 2.03 Å, 2 Nb at 2.46–2.52 Å, 1 Cs at 4.02 Å
S ×2 at 0.6338 0.0925 0.6586; neighbours 1 P at 2.05 Å, 1 Nb at 2.60 Å, 2 Cs at 3.46–3.93 Å
S ×2 at 0.6059 0.9035 0.8935; neighbours 1 P at 2.05 Å, 1 Nb at 2.56 Å, 1 Cs at 3.66 Å
S ×2 at 0.3029 0.0923 0.7837; neighbours 1 P at 1.97 Å, 2 Cs at 3.49–3.68 Å
S ×2 at 0.0074 0.6530 0.0423; neighbours 1 S at 2.03 Å, 2 Nb at 2.47–2.51 Å, 2 Cs at 4.35–4.44 Å
S ×2 at 0.1341 0.9142 0.9159; neighbours 1 P at 2.05 Å, 1 Nb at 2.58 Å, 2 Cs at 3.54–3.92 Å
S ×2 at 0.2623 0.6215 0.0824; neighbours 1 S at 2.04 Å, 2 Nb at 2.47–2.54 Å, 1 Cs at 3.50 Å
S ×2 at 0.4974 0.6288 0.7268; neighbours 1 S at 2.03 Å, 2 Nb at 2.47–2.51 Å, 1 Cs at 3.84 Å
S ×2 at 0.7581 0.3914 0.8154; neighbours 1 S at 2.04 Å, 2 Nb at 2.47–2.52 Å, 1 Cs at 3.49 Å
S ×2 at 0.5002 0.5504 0.0015; neighbours 1 S at 2.06 Å, 2 Nb at 2.54–2.58 Å, 2 Cs at 3.65–4.42 Å
S ×2 at 0.1003 0.3391 0.7850; neighbours 1 S at 2.06 Å, 2 Nb at 2.55 Å, 1 Cs at 3.63 Å
S ×2 at 0.2540 0.6307 0.5220; neighbours 1 S at 2.04 Å, 2 Nb at 2.46–2.52 Å, 1 Cs at 3.47 Å
S ×2 at 0.4983 0.3696 0.7724; neighbours 1 S at 2.03 Å, 2 Nb at 2.47–2.51 Å, 1 Cs at 4.17 Å
S ×2 at 0.5950 0.6614 0.5139; neighbours 1 S at 2.06 Å, 2 Nb at 2.55 Å, 1 Cs at 3.76 Å
S ×2 at 0.1093 0.1041 0.1514; neighbours 1 P at 2.05 Å, 1 Nb at 2.57 Å, 1 Cs at 3.64 Å
S ×2 at 0.7495 0.3558 0.2559; neighbours 1 S at 2.04 Å, 2 Nb at 2.47–2.53 Å, 1 Cs at 3.54 Å
S ×2 at 0.0042 0.4510 0.2670; neighbours 1 S at 2.06 Å, 2 Nb at 2.54–2.58 Å, 2 Cs at 3.82–4.20 Å
S ×2 at 0.2569 0.3567 0.2990; neighbours 1 P at 2.09 Å, 2 Nb at 2.64 Å, 1 Cs at 4.37 Å
S ×2 at 0.8015 0.9080 0.5274; neighbours 1 P at 1.97 Å, 2 Cs at 3.54–3.67 Å
Volume 334.7 Å³ per formula unit, formation energy -12.11 eV per formula unit

CsNb2PSe10
Space group Pc (No. 7), 56 atoms in the conventional cell
Cell: a = 14.568 Å, b = 7.734 Å, c = 13.541 Å, β = 99.38 °
Cs ×2 at 0.5915 0.4904 0.4492; neighbours 13 Se at 3.56–4.66 Å
Cs ×2 at 0.0899 0.4705 0.2053; neighbours 14 Se at 3.60–4.52 Å
Nb ×2 at 0.8660 0.9324 0.0585; neighbours 8 Se at 2.59–2.78 Å
Nb ×2 at 0.3690 0.9411 0.8186; neighbours 8 Se at 2.61–2.78 Å
Nb ×2 at 0.3737 0.9359 0.1133; neighbours 8 Se at 2.60–2.76 Å
Nb ×2 at 0.8701 0.9436 0.3534; neighbours 8 Se at 2.59–2.77 Å
P ×2 at 0.2948 0.4127 0.4562; neighbours 4 Se at 2.14–2.24 Å
P ×2 at 0.7934 0.5879 0.2017; neighbours 4 Se at 2.14–2.23 Å
Se ×2 at 0.2502 0.8370 0.2266; neighbours 1 Se at 2.31 Å, 2 Nb at 2.61–2.66 Å, 1 Cs at 3.65 Å
Se ×2 at 0.7465 0.8488 0.4672; neighbours 1 Se at 2.31 Å, 2 Nb at 2.59–2.66 Å, 1 Cs at 3.56 Å
Se ×2 at 0.9909 0.8349 0.9524; neighbours 1 Se at 2.30 Å, 2 Nb at 2.61–2.66 Å, 2 Cs at 4.49–4.52 Å
Se ×2 at 0.3985 0.5908 0.0947; neighbours 1 P at 2.21 Å, 1 Nb at 2.71 Å, 1 Cs at 3.74 Å
Se ×2 at 0.8957 0.5962 0.3412; neighbours 1 P at 2.21 Å, 1 Nb at 2.72 Å, 1 Cs at 3.75 Å
Se ×2 at 0.4991 0.9399 0.9887; neighbours 1 Se at 2.33 Å, 2 Nb at 2.68–2.73 Å, 2 Cs at 3.66–4.66 Å
Se ×2 at 0.9960 0.9390 0.2295; neighbours 1 Se at 2.33 Å, 2 Nb at 2.68–2.74 Å, 2 Cs at 3.91–4.36 Å
Se ×2 at 0.4984 0.8545 0.7155; neighbours 1 Se at 2.30 Å, 2 Nb at 2.61–2.65 Å, 1 Cs at 4.19 Å
Se ×2 at 0.3948 0.8298 0.4710; neighbours 1 Se at 2.33 Å, 2 Nb at 2.70 Å, 1 Cs at 3.93 Å
Se ×2 at 0.8908 0.8315 0.7072; neighbours 1 Se at 2.33 Å, 2 Nb at 2.69 Å, 1 Cs at 3.73 Å
Se ×2 at 0.5016 0.8609 0.2649; neighbours 1 Se at 2.30 Å, 2 Nb at 2.60–2.66 Å, 1 Cs at 3.88 Å
Se ×2 at 0.0021 0.8804 0.5022; neighbours 1 Se at 2.30 Å, 2 Nb at 2.59–2.66 Å, 1 Cs at 3.93 Å
Se ×2 at 0.3587 0.4177 0.3187; neighbours 1 P at 2.21 Å, 1 Nb at 2.78 Å, 2 Cs at 3.60–3.99 Å
Se ×2 at 0.8588 0.5770 0.0656; neighbours 1 P at 2.21 Å, 1 Nb at 2.75 Å, 2 Cs at 3.68–3.99 Å
Se ×2 at 0.7407 0.8594 0.1872; neighbours 1 P at 2.23 Å, 2 Nb at 2.77 Å, 1 Cs at 4.49 Å
Se ×2 at 0.2443 0.8609 0.9463; neighbours 1 P at 2.24 Å, 2 Nb at 2.76–2.78 Å, 1 Cs at 4.46 Å
Se ×2 at 0.2369 0.8859 0.6620; neighbours 1 Se at 2.31 Å, 2 Nb at 2.60–2.65 Å, 1 Cs at 3.60 Å
Se ×2 at 0.7332 0.8753 0.9006; neighbours 1 Se at 2.31 Å, 2 Nb at 2.60–2.68 Å, 1 Cs at 3.62 Å
Se ×2 at 0.1908 0.6080 0.4582; neighbours 1 P at 2.14 Å, 2 Cs at 3.66–3.92 Å
Se ×2 at 0.6895 0.3929 0.2044; neighbours 1 P at 2.14 Å, 2 Cs at 3.63–3.89 Å
Volume 376.4 Å³ per formula unit, formation energy -9.80 eV per formula unit

Cs4Nb2S11
Space group Pca2_1 (No. 29), 68 atoms in the conventional cell
Cell: a = 13.780 Å, b = 7.967 Å, c = 18.109 Å
Cs ×4 at 0.0440 0.8044 0.3069; neighbours 12 S at 3.49–4.36 Å
Cs ×4 at 0.2321 0.3461 0.4083; neighbours 9 S at 3.29–4.35 Å
Cs ×4 at 0.2054 0.1876 0.1575; neighbours 10 S at 3.45–3.96 Å
Cs ×4 at 0.0699 0.8170 0.0076; neighbours 12 S at 3.42–4.49 Å
Nb ×4 at 0.1279 0.7796 0.7504; neighbours 7 S at 2.23–2.84 Å
Nb ×4 at 0.0777 0.7394 0.5622; neighbours 7 S at 2.23–2.86 Å
S ×4 at 0.0303 0.5393 0.6615; neighbours 1 S at 2.07 Å, 2 Nb at 2.49–2.84 Å, 3 Cs at 3.91–4.21 Å
S ×4 at 0.2500 0.7552 0.6494; neighbours 1 S at 2.07 Å, 2 Nb at 2.49–2.86 Å, 3 Cs at 3.50–4.04 Å
S ×4 at 0.0337 0.2569 0.3054; neighbours 1 S at 2.07 Å, 1 Nb at 2.46 Å, 5 Cs at 3.38–4.36 Å
S ×4 at 0.1138 0.4398 0.5769; neighbours 1 S at 2.07 Å, 1 Nb at 2.45 Å, 3 Cs at 3.49–3.54 Å
S ×4 at 0.1947 0.7380 0.4588; neighbours 1 S at 2.07 Å, 1 Nb at 2.47 Å, 3 Cs at 3.29–3.49 Å
S ×4 at 0.2389 0.5803 0.2334; neighbours 1 S at 2.07 Å, 1 Nb at 2.45 Å, 3 Cs at 3.45–3.68 Å
S ×4 at 0.0709 0.5839 0.8484; neighbours 1 S at 2.07 Å, 1 Nb at 2.49 Å, 4 Cs at 3.43–4.35 Å
S ×4 at 0.1732 0.9700 0.5070; neighbours 1 S at 2.07 Å, 1 Nb at 2.47 Å, 5 Cs at 3.58–4.25 Å
S ×4 at 0.0405 0.9566 0.6576; neighbours 2 Nb at 2.50 Å, 4 Cs at 3.51–3.96 Å
S ×4 at 0.0593 0.2545 0.9971; neighbours 1 Nb at 2.23 Å, 5 Cs at 3.37–4.49 Å
S ×4 at 0.1924 0.9852 0.8179; neighbours 1 Nb at 2.23 Å, 5 Cs at 3.47–4.05 Å
Volume 497.0 Å³ per formula unit, formation energy -18.74 eV per formula unit

CsNb2S4
Space group Pnnm (No. 58), 14 atoms in the conventional cell
Cell: a = 5.742 Å, b = 17.223 Å, c = 3.423 Å
Cs ×2 at 0.0000 0.5000 0.5000; neighbours 6 S at 3.38–3.41 Å
Nb ×4 at 0.9881 0.7499 0.5000; neighbours 6 S at 2.46–2.49 Å
S ×4 at 0.1538 0.6610 0.0000; neighbours 3 Nb at 2.46–2.49 Å, 2 Cs at 3.38 Å
S ×4 at 0.6512 0.6603 0.5000; neighbours 3 Nb at 2.48 Å, 1 Cs at 3.41 Å
Volume 169.3 Å³ per formula unit, formation energy -9.69 eV per formula unit

* * *

## Crystal structure (±3 kJ/mol per atom)

Cs3Nb2S11
Space group P2_1/c (No. 14), 64 atoms in the conventional cell
Cell: a = 12.053 Å, b = 8.107 Å, c = 19.302 Å, β = 103.80 °
Cs ×4 at 0.0065 0.8181 0.3387
Cs ×4 at 0.5421 0.1594 0.6432
Cs ×4 at 0.2307 0.6817 0.6190
Nb ×4 at 0.2909 0.3536 0.3413
Nb ×4 at 0.1966 0.2226 0.4951
S ×4 at 0.0855 0.0221 0.9562
S ×4 at 0.6316 0.8741 0.5389
S ×4 at 0.9978 0.1231 0.4843
S ×4 at 0.2563 0.4921 0.4534
S ×4 at 0.2068 0.3986 0.7821
S ×4 at 0.5252 0.7762 0.1824
S ×4 at 0.1087 0.2795 0.8422
S ×4 at 0.2517 0.9420 0.4699
S ×4 at 0.2317 0.9373 0.7680
S ×4 at 0.4856 0.0753 0.9071
S ×4 at 0.7450 0.7498 0.3881
Volume 457.9 Å³ per formula unit, formation energy -1561 kJ/mol